## Relaxed crystal structures (computed, ±0.05 eV per atom)

### Li2Mg
Space group R32 (No. 155), 18 atoms in the conventional cell
Cell: a = 5.327 Å, c = 15.219 Å
Li ×9 at 0.3309 0.3309 0.0000
Li ×3 at 0.6667 0.3333 0.8333
Mg ×6 at 0.0000 0.0000 0.8323
Volume 62.3 Å³ per formula unit, formation energy -0.08 eV per formula unit
Same arrangement of atoms: MgSn2, MgCd2, MgTi2, MgGa2

---

### LiMg
Space group Pm-3m (No. 221), 2 atoms in the conventional cell
Cell: a = 3.430 Å
Li ×1 at 0.0000 0.0000 0.0000
Mg ×1 at 0.5000 0.5000 0.5000
Volume 40.4 Å³ per formula unit, formation energy -0.10 eV per formula unit
Same arrangement of atoms: BaZn, DyAs, HfZn, AcAg

---

### Li3Mg
Space group Fm-3m (No. 225), 16 atoms in the conventional cell
Cell: a = 6.881 Å
Li ×8 at 0.7500 0.2500 0.2500
Li ×4 at 0.5000 0.0000 0.5000
Mg ×4 at 0.5000 0.5000 0.5000
Volume 81.5 Å³ per formula unit, formation energy -0.07 eV per formula unit
Same arrangement of atoms: Tl3Ge, Li3Zn, Hg3Ga